# Crystal structures of ZnCo2O5 (computed, from a machine-learned potential, ±1.2 kcal/mol)

A) Pmmn, 78.7 Å³ per formula unit, energy above the lowest 0.0 kcal/mol; a = 2.835 Å, b = 11.368 Å, c = 4.882 Å; origin choice 2
   Zn (0.750, 0.750, 0.610): 4 O at 1.95–1.98 Å
   Co (0.250, 0.603, 0.072): 6 O at 1.83–1.90 Å
   O (0.750, 0.250, 0.116): 2 Co at 1.90 Å, 2 Zn at 1.95 Å
   O (0.750, 0.557, 0.839): 3 Co at 1.87–1.89 Å
   O (0.750, 0.859, 0.293): 2 Co at 1.83 Å, 1 Zn at 1.98 Å
B) Cmcm, 97.5 Å³ per formula unit, energy above the lowest 40.6 kcal/mol; a = 3.592 Å, b = 9.973 Å, c = 10.886 Å
   Zn (0.000, 0.391, 0.750): 4 O at 1.99 Å
   Co (0.500, 0.200, 0.596): 5 O at 1.68–1.97 Å
   O (0.000, 0.196, 0.250): 2 Co at 1.97 Å, 2 Zn at 2.00 Å
   O (0.500, 0.254, 0.075): 3 Co at 1.87–1.95 Å
   O (0.500, 0.035, 0.623): 1 Co at 1.68 Å, 1 Zn at 1.99 Å

---

# Crystal structures of ZnCo4O8 (±7 meV/atom)

A) R-3m, 130.1 Å³ per formula unit, relative energy 0 meV/atom; a = 5.571 Å, c = 14.515 Å
   Zn: 6 O at 2.13 Å
   Co: 6 O at 1.86–1.92 Å
   O: 3 Co at 1.86–1.92 Å, 0 to 1 Zn at 2.13 Å

B) Cm, 115.3 Å³ per formula unit, relative energy 18 meV/atom; a = 12.117 Å, b = 2.806 Å, c = 8.275 Å, β = 125.0 °
   Zn: 6 O at 2.14–2.31 Å
   Co: 6 O at 1.80–1.94 Å
   O: 3 Co at 1.80–1.94 Å, 0 to 2 Zn at 2.14–2.31 Å